Crystal structures (computed, ±1.2 kcal/mol per atom)

V6Si5
Space group Ibam (No. 72), 44 atoms in the conventional cell
Cell: a = 7.465 Å, b = 15.873 Å, c = 4.827 Å
V ×8 at 0.0000 0.8102 0.2500; neighbours 8 V at 2.41–3.21 Å, 6 Si at 2.43–2.56 Å
V ×8 at 0.1139 0.6431 0.5000; neighbours 7 Si at 2.55–2.74 Å, 10 V at 2.91–3.47 Å
V ×8 at 0.2467 0.9349 0.5000; neighbours 7 Si at 2.36–2.68 Å, 8 V at 2.91–3.47 Å
Si ×4 at 0.0000 0.5000 0.2500; neighbours 2 Si at 2.41 Å, 8 V at 2.47–2.71 Å
Si ×8 at 0.2973 0.7860 0.5000; neighbours 9 V at 2.39–2.74 Å
Si ×8 at 0.4105 0.5639 0.5000; neighbours 7 V at 2.36–2.68 Å, 1 Si at 2.43 Å
Volume 143.0 Å³ per formula unit, formation energy -130 kcal/mol

VWSi
Space group Amm2 (No. 38), 24 atoms in the conventional cell
Cell: a = 8.059 Å, b = 4.875 Å, c = 8.230 Å
V ×2 at 0.5000 0.5000 0.3390; neighbours 6 Si at 2.36–2.42 Å, 6 W at 2.87 Å
V ×4 at 0.0000 0.7447 0.9104; neighbours 4 V at 2.33–2.49 Å, 2 Si at 2.44 Å, 6 W at 2.85 Å
V ×2 at 0.0000 0.5000 0.6676; neighbours 4 V at 2.33–2.46 Å, 2 Si at 2.44 Å, 6 W at 2.89 Å
Si ×4 at 0.7535 0.5000 0.4945; neighbours 4 V at 2.41–2.44 Å, 2 Si at 2.52 Å, 6 W at 2.77–2.89 Å
Si ×4 at 0.5000 0.2576 0.0901; neighbours 4 Si at 2.36–2.52 Å, 2 V at 2.36–2.42 Å, 6 W at 2.81–2.84 Å
W ×4 at 0.6872 0.5000 0.8397; neighbours 7 Si at 2.80–2.89 Å, 4 W at 2.83–3.02 Å, 5 V at 2.85–2.89 Å
W ×4 at 0.8079 0.5000 0.1621; neighbours 5 Si at 2.77–2.84 Å, 4 W at 2.83–3.10 Å, 7 V at 2.85–2.89 Å
Volume 40.4 Å³ per formula unit, formation energy -9 kcal/mol